Reactions of SiS2 with sulfides of the lanthanides (calculated, machine-learned potential, ±0.4 eV)

| element | reaction | reaction energy per formula unit formed (eV) |
| --- | --- | --- |
| Ce | 2 Ce2S3 + 3 SiS2 = Ce4Si3S12 | -0.87 |
| Pr | 2 Pr2S3 + 3 SiS2 = Pr4Si3S12 | -0.70 |
| Nd | 2 Nd2S3 + 3 SiS2 = Nd4Si3S12 | -0.68 |
| Sm | 2 Sm2S3 + 3 SiS2 = Sm4Si3S12 | -0.55 |
| Gd | 2 Gd2S3 + 3 SiS2 = Gd4Si3S12 | -0.24 |
| Tb | 2 Tb2S3 + 3 SiS2 = Tb4Si3S12 | -0.29 |
| Dy | 2 Dy2S3 + 3 SiS2 = Dy4Si3S12 | -0.49 |

---

Reactions of Ga2S3 with sulfides of group 12 (±4 kcal/mol)

- Zn: reaction ZnS + Ga2S3 -> ZnGa2S4, reaction energy per formula unit formed -5 kcal/mol
- Cd: reaction CdS + Ga2S3 -> CdGa2S4, reaction energy per formula unit formed -6 kcal/mol
- Hg: reaction HgS + Ga2S3 -> HgGa2S4, reaction energy per formula unit formed -6 kcal/mol

---

Reactions of Sb2S3 with sulfides of the lanthanides (±60 kJ/mol)

element  reaction                     energy per formula unit of product (kJ/mol)
La       4 La2S3 + Sb2S3 → La8Sb2S15  -26
Pr       4 Pr2S3 + Sb2S3 → Pr8Sb2S15  -2
Nd       4 Nd2S3 + Sb2S3 → Nd8Sb2S15  1